Lowest-energy products of mixtures of solids, 0 K (computed, from a machine-learned potential)

BaBr2 + RuBr3: no products of lower energy found
TiBr4 + ZnBr2: no products of lower energy found
3 Tl2Te + 2 Er → 6 Tl + Er2Te3   -138 ± 10 kcal/mol
YN + Mn3N2: no products of lower energy found
Y2S3 + W: no products of lower energy found
2 Sb2Se3 + 3 Hf → 4 Sb + 3 HfSe2   -255 ± 11 kcal/mol
PbI2 + IrI3: no products of lower energy found
10 CeTe2 + Pr2Te3 → Ce10Te19 + 2 PrTe2   -7 ± 20 kcal/mol

---

CaTe + MgTe: no products of lower energy found

5 Ag2O + 2 Ta -> 10 Ag + Ta2O5
Formation energies (kJ/mol): Ag2O -34.8; Ta 0.0; Ag 0.0; Ta2O5 -2072.4.
ΔE = 10×(0.0) + 1×(-2072.4) − 5×(-34.8) − 2×(0.0) ≈ -1898 ± 30 kJ/mol

Mn3N2 + GaN: no products of lower energy found

RuO2 + Li2O -> Li2RuO3
Formation energies (kJ/mol): RuO2 -310; Li2O -601; Li2RuO3 -965.
ΔE = 1×(-965) − 1×(-310) − 1×(-601) = -54 ± 10 kJ/mol

HoBr3 + Sn: no products of lower energy found

AsF3 + HfF4: no products of lower energy found

ScN + Ce: no products of lower energy found

3 WTe2 + 4 Nd -> 3 W + 2 Nd2Te3
Formation energies (kJ/mol): WTe2 -45; Nd 0; W 0; Nd2Te3 -831.
ΔE = 3×(0) + 2×(-831) − 3×(-45) − 4×(0) = -1527 ± 50 kJ/mol

---

Gd2Se3 + 2 Ce ⟶ Gd + 2 CeSe + GdSe   -1.97 ± 0.3 eV
Sc2Te3 + 6 Na ⟶ 2 Sc + 3 Na2Te   -2.84 ± 0.4 eV
3 Na2S + 2 Ac ⟶ 6 Na + Ac2S3   -0.88 ± 1 eV
4 AuCl3 + 3 U ⟶ 4 Au + 3 UCl4   -27.10 ± 0.4 eV
3 PbF4 + 4 In ⟶ 3 Pb + 4 InF3   -15.93 ± 0.4 eV
NiBr2 + PbBr2: no products of lower energy found
In2S3 + ThS2: no products of lower energy found
Dy2S3 + CeS2: no products of lower energy found

---

3 FeBr2 + 2 In = Fe + 2 InFeBr3
Formation energies (kcal/mol): FeBr2 -56; In 0; Fe 0; InFeBr3 -91.
ΔE = 1×(0) + 2×(-91) − 3×(-56) − 2×(0) = -14 ± 5 kcal/mol

24 PdO + 16 Tl = 4 Tl2O3 + 5 Pd3Tl + 3 TlPd3O4
Formation energies (kcal/mol): PdO -27.0; Tl 0.0; Tl2O3 -97.7; Pd3Tl -30.4; TlPd3O4 -130.0.
ΔE = 4×(-97.7) + 5×(-30.4) + 3×(-130.0) − 24×(-27.0) − 16×(0.0) ≈ -285 ± 18 kcal/mol

FeF3 + Al = Fe + AlF3
Formation energies (kcal/mol): FeF3 -238; Al 0; Fe 0; AlF3 -362.
ΔE = 1×(0) + 1×(-362) − 1×(-238) − 1×(0) = -124 ± 2 kcal/mol

2 AuF3 + 3 Fe = 2 Au + 3 FeF2
Formation energies (kcal/mol): AuF3 -88.5; Fe 0.0; Au 0.0; FeF2 -170.7.
ΔE = 2×(0.0) + 3×(-170.7) − 2×(-88.5) − 3×(0.0) ≈ -335 ± 5 kcal/mol